## Relaxed crystal structures (calculated, machine-learned potential, ±0.05 eV/atom)

### H4AsNF6
Space group P1 (No. 1), 12 atoms in the conventional cell
Cell: a = 4.871 Å, b = 4.909 Å, c = 4.981 Å, α = 94.97 °, β = 97.82 °, γ = 98.67 °
As ×1; neighbours 6 F at 1.72–1.73 Å
H ×1; neighbours 1 N at 1.02 Å
H ×1; neighbours 1 N at 1.02 Å
H ×1; neighbours 1 N at 1.02 Å
H ×1; neighbours 1 N at 1.02 Å
N ×1; neighbours 4 H at 1.02 Å
F ×1; neighbours 1 As at 1.73 Å
F ×1; neighbours 1 As at 1.73 Å
F ×1; neighbours 1 As at 1.72 Å
F ×1; neighbours 1 As at 1.72 Å
F ×1; neighbours 1 As at 1.72 Å
F ×1; neighbours 1 As at 1.73 Å
Volume 115.9 Å³ per formula unit, formation energy -1.696 eV/atom

### H2AsNSF10
Space group P-1 (No. 2), 30 atoms in the conventional cell
Cell: a = 5.390 Å, b = 6.611 Å, c = 10.260 Å, α = 89.38 °, β = 87.24 °, γ = 74.71 °
As ×1; neighbours 6 F at 1.72–1.74 Å
As ×1; neighbours 6 F at 1.72–1.73 Å
H ×2; neighbours 1 N at 1.02 Å
H ×2; neighbours 1 N at 1.02 Å
S ×2; neighbours 4 F at 1.51–1.56 Å, 1 N at 1.53 Å
N ×2; neighbours 2 H at 1.02 Å, 1 S at 1.53 Å
F ×2; neighbours 1 As at 1.72 Å
F ×2; neighbours 1 As at 1.74 Å
F ×2; neighbours 1 As at 1.72 Å
F ×2; neighbours 1 As at 1.72 Å
F ×2; neighbours 1 As at 1.72 Å
F ×2; neighbours 1 As at 1.73 Å
F ×2; neighbours 1 S at 1.56 Å
F ×2; neighbours 1 S at 1.51 Å
F ×2; neighbours 1 S at 1.51 Å
F ×2; neighbours 1 S at 1.55 Å
Volume 176.1 Å³ per formula unit, formation energy -1.692 eV/atom